Crystal structures (computed, machine-learned potential, ±0.03 eV per atom)

TiPO4F
Space group P1 (No. 1), 14 atoms in the conventional cell
Cell: a = 4.942 Å, b = 5.853 Å, c = 7.195 Å, α = 107.18 °, β = 107.42 °, γ = 95.19 °
Ti ×1 at 0.0268 0.9325 0.0074; neighbours 5 O at 1.90–1.94 Å, 1 F at 1.96 Å
Ti ×1 at 0.4851 0.4473 0.5074; neighbours 2 F at 1.79–1.97 Å, 4 O at 1.86–1.96 Å
P ×1 at 0.5434 0.6246 0.1224; neighbours 3 O at 1.51–1.53 Å, 1 P at 2.18 Å
P ×1 at 0.5148 0.2592 0.9147; neighbours 3 O at 1.51 Å, 1 P at 2.18 Å
O ×1 at 0.7777 0.1612 0.0081; neighbours 1 P at 1.52 Å, 1 Ti at 1.90 Å
O ×1 at 0.5792 0.1782 0.3419; neighbours 1 O at 1.45 Å, 1 Ti at 1.86 Å
O ×1 at 0.5211 0.2996 0.7182; neighbours 1 P at 1.51 Å, 1 Ti at 1.93 Å
O ×1 at 0.2335 0.0994 0.8824; neighbours 1 P at 1.52 Å, 1 Ti at 1.92 Å
O ×1 at 0.2664 0.1423 0.2839; neighbours 1 O at 1.45 Å, 2 Ti at 1.94–1.96 Å
O ×1 at 0.5359 0.6301 0.3316; neighbours 1 P at 1.51 Å, 1 Ti at 1.94 Å
O ×1 at 0.8246 0.7645 0.1328; neighbours 1 P at 1.52 Å, 1 Ti at 1.91 Å
O ×1 at 0.2815 0.7070 0.0036; neighbours 1 P at 1.53 Å, 1 Ti at 1.90 Å
F ×1 at 0.7633 0.7248 0.7329; neighbours 2 Ti at 1.96 Å
F ×1 at 0.1468 0.5292 0.5126; neighbours 1 Ti at 1.79 Å
Volume 93.0 Å³ per formula unit, formation energy -17.81 eV per formula unit

VPO4F
Space group C2/c (No. 15), 28 atoms in the conventional cell
Cell: a = 7.154 Å, b = 7.050 Å, c = 7.099 Å, β = 118.12 °
V ×4 at 0.7500 0.7500 0.5000; neighbours 4 O at 1.83–1.91 Å, 2 F at 1.93 Å
P ×4 at 0.0000 0.3739 0.7500; neighbours 4 O at 1.52–1.54 Å
O ×8 at 0.8308 0.4905 0.5714; neighbours 1 P at 1.52 Å, 1 V at 1.91 Å
O ×8 at 0.8935 0.2423 0.8449; neighbours 1 P at 1.54 Å, 1 V at 1.83 Å
F ×4 at 0.0000 0.1655 0.2500; neighbours 2 V at 1.93 Å
Volume 78.9 Å³ per formula unit, formation energy -17.92 eV per formula unit

VPO4F
Space group P1 (No. 1), 14 atoms in the conventional cell
Cell: a = 4.640 Å, b = 4.763 Å, c = 8.162 Å, α = 86.45 °, β = 81.99 °, γ = 61.17 °
V ×1 at 0.9662 0.0178 0.9936; neighbours 6 O at 1.76–2.09 Å
V ×1 at 0.4949 0.4936 0.4984; neighbours 2 F at 1.73 Å, 2 O at 1.82–1.88 Å
P ×1 at 0.9493 0.5117 0.2675; neighbours 3 O at 1.53–1.56 Å
P ×1 at 0.0532 0.4788 0.7246; neighbours 3 O at 1.53–1.57 Å
O ×1 at 0.1974 0.1649 0.8208; neighbours 1 P at 1.53 Å, 1 V at 1.95 Å
O ×1 at 0.5811 0.3650 0.9826; neighbours 1 O at 1.31 Å, 1 V at 1.76 Å
O ×1 at 0.7439 0.5285 0.6512; neighbours 1 P at 1.54 Å, 1 V at 1.88 Å
O ×1 at 0.9378 0.7647 0.8468; neighbours 1 P at 1.57 Å, 1 V at 1.81 Å
O ×1 at 0.4392 0.6609 0.0382; neighbours 1 O at 1.31 Å, 1 V at 2.09 Å
O ×1 at 0.2579 0.4586 0.3486; neighbours 1 P at 1.56 Å, 1 V at 1.82 Å
O ×1 at 0.0647 0.2321 0.1463; neighbours 1 P at 1.54 Å, 1 V at 1.89 Å
O ×1 at 0.8129 0.8350 0.1801; neighbours 1 P at 1.53 Å, 1 V at 1.93 Å
F ×1 at 0.7103 0.0802 0.5171; neighbours 1 V at 1.73 Å
F ×1 at 0.2915 0.9081 0.4843; neighbours 1 V at 1.73 Å
Volume 78.2 Å³ per formula unit, formation energy -13.32 eV per formula unit

Pb2OF2
Space group P1 (No. 1), 20 atoms in the conventional cell
Cell: a = 6.823 Å, b = 7.365 Å, c = 7.401 Å, α = 87.73 °, β = 87.10 °, γ = 79.93 °
Pb ×1 at 0.7937 0.9150 0.0011; neighbours 1 O at 2.11 Å, 4 F at 2.31–2.90 Å
Pb ×1 at 0.2272 0.0114 0.3528; neighbours 4 F at 2.28–2.66 Å, 2 O at 2.35–2.68 Å
Pb ×1 at 0.8919 0.3896 0.0479; neighbours 2 O at 2.12–2.20 Å, 2 F at 2.30–2.92 Å
Pb ×1 at 0.2719 0.0344 0.8512; neighbours 3 F at 2.35–2.76 Å, 3 O at 2.41–2.60 Å
Pb ×1 at 0.6350 0.6728 0.5534; neighbours 2 F at 2.28–2.32 Å, 2 O at 2.28–2.30 Å
Pb ×1 at 0.3652 0.4885 0.1033; neighbours 1 O at 2.26 Å, 5 F at 2.31–2.72 Å
Pb ×1 at 0.6810 0.1672 0.5140; neighbours 2 O at 2.20–2.23 Å, 2 F at 2.30–2.81 Å
Pb ×1 at 0.1697 0.5134 0.6250; neighbours 2 O at 2.19–2.25 Å, 4 F at 2.37–2.92 Å
O ×1 at 0.9735 0.0997 0.0849; neighbours 4 Pb at 2.11–2.68 Å
O ×1 at 0.4739 0.4327 0.5114; neighbours 3 Pb at 2.19–2.28 Å
O ×1 at 0.4682 0.9720 0.5739; neighbours 4 Pb at 2.23–2.41 Å
O ×1 at 0.1833 0.3753 0.9011; neighbours 4 Pb at 2.20–2.52 Å
F ×1 at 0.0103 0.8832 0.7505; neighbours 3 Pb at 2.31–2.92 Å
F ×1 at 0.0867 0.7161 0.1226; neighbours 2 Pb at 2.31–2.45 Å
F ×1 at 0.1018 0.3696 0.2838; neighbours 4 Pb at 2.30–2.87 Å
F ×1 at 0.1035 0.2086 0.6145; neighbours 3 Pb at 2.35–2.49 Å
F ×1 at 0.4210 0.6644 0.8061; neighbours 4 Pb at 2.32–2.76 Å
F ×1 at 0.5077 0.7533 0.2772; neighbours 3 Pb at 2.28–2.72 Å
F ×1 at 0.4710 0.1396 0.2022; neighbours 4 Pb at 2.28–2.90 Å
F ×1 at 0.6634 0.1931 0.8231; neighbours 3 Pb at 2.30–2.92 Å
Volume 91.4 Å³ per formula unit, formation energy -8.87 eV per formula unit

Pb2OF2
Space group P4_2/nmc (No. 137), 20 atoms in the conventional cell, origin choice 2
Cell: a = 8.084 Å, c = 5.668 Å
Pb ×8 at 0.7500 0.5241 0.5614; neighbours 2 O at 2.20–2.44 Å, 4 F at 2.49–2.60 Å
O ×4 at 0.7500 0.7500 0.8457; neighbours 4 Pb at 2.20–2.44 Å
F ×8 at 0.9574 0.0426 0.2500; neighbours 4 Pb at 2.49–2.60 Å
Volume 92.6 Å³ per formula unit, formation energy -9.26 eV per formula unit

PbVSeO5F
Space group Pbca (No. 61), 72 atoms in the conventional cell
Cell: a = 8.111 Å, b = 12.944 Å, c = 9.748 Å
V ×8 at 0.9176 0.5966 0.0502; neighbours 5 O at 1.62–2.28 Å, 1 F at 2.00 Å
Pb ×8 at 0.8571 0.3282 0.2656; neighbours 6 O at 2.48–2.80 Å, 2 F at 2.50–2.56 Å
Se ×8 at 0.3275 0.5900 0.0510; neighbours 3 O at 1.67–1.73 Å
O ×8 at 0.3665 0.6072 0.8844; neighbours 1 Se at 1.67 Å, 2 Pb at 2.48–2.66 Å
O ×8 at 0.2709 0.4609 0.0564; neighbours 1 Se at 1.73 Å, 1 V at 1.99 Å, 1 Pb at 2.54 Å
O ×8 at 0.1403 0.6523 0.0668; neighbours 1 Se at 1.73 Å, 1 V at 1.95 Å, 1 Pb at 2.80 Å
O ×8 at 0.9544 0.4837 0.1286; neighbours 2 V at 1.68–2.28 Å, 1 Pb at 2.54 Å
O ×8 at 0.8212 0.6664 0.1620; neighbours 1 V at 1.62 Å, 1 Pb at 2.74 Å
F ×8 at 0.9014 0.7009 0.8991; neighbours 1 V at 2.00 Å, 2 Pb at 2.50–2.56 Å
Volume 127.9 Å³ per formula unit, formation energy -16.04 eV per formula unit

PbSiO2F6
Space group P1 (No. 1), 80 atoms in the conventional cell
Cell: a = 8.289 Å, b = 10.085 Å, c = 15.218 Å, α = 78.52 °, β = 76.40 °, γ = 66.66 °
Si: neighbours 6 F at 1.67–1.71 Å
Pb: neighbours 6 F at 2.32–2.67 Å, 1 to 3 O at 2.96–3.09 Å
O: neighbours 0 to 1 Pb at 2.96–3.09 Å, 0 to 1 O at 1.20 Å
F: neighbours 1 Si at 1.67–1.71 Å, 1 Pb at 2.32–2.67 Å
Volume 140.9 Å³ per formula unit, formation energy -21.76 eV per formula unit

Pb5V3O12F
Space group P6_3/m (No. 176), 42 atoms in the conventional cell
Cell: a = 10.107 Å, c = 7.390 Å
V ×6 at 0.0264 0.6252 0.2500; neighbours 4 O at 1.71–1.73 Å
Pb ×4 at 0.6667 0.3333 0.0089; neighbours 9 O at 2.47–2.99 Å
Pb ×6 at 0.2409 0.9934 0.2500; neighbours 6 O at 2.41–3.02 Å, 1 F at 2.47 Å
O ×6 at 0.4930 0.3233 0.2500; neighbours 1 V at 1.73 Å, 3 Pb at 2.47–3.02 Å
O ×6 at 0.1197 0.5216 0.2500; neighbours 1 V at 1.72 Å, 3 Pb at 2.41–2.70 Å
O ×12 at 0.0895 0.7446 0.0671; neighbours 1 V at 1.71 Å, 3 Pb at 2.55–2.99 Å
F ×2 at 0.0000 0.0000 0.2500; neighbours 3 Pb at 2.47 Å
Volume 326.9 Å³ per formula unit, formation energy -40.88 eV per formula unit